## Crystal structures (calculated, machine-learned potential, ±0.05 eV/atom)

LaUS2
Space group R-3m (No. 166), 12 atoms in the conventional cell
Cell: a = 3.993 Å, c = 19.934 Å
La ×3 at 0.6667 0.3333 0.3333; neighbours 6 S at 2.90 Å
U ×3 at 0.0000 0.0000 0.5000; neighbours 6 S at 2.78 Å
S ×6 at 0.3333 0.6667 0.4217; neighbours 3 U at 2.78 Å, 3 La at 2.90 Å
Volume 91.7 Å³ per formula unit, formation energy -2.057 eV/atom
Same arrangement of atoms: LiBiS2, CeSmO2, KNaCl2, MgMnO2

Ti7O8
Space group Cm (No. 8), 30 atoms in the conventional cell
Cell: a = 9.455 Å, b = 4.056 Å, c = 8.912 Å, β = 109.00 °
Ti ×2 at 0.8232 0.5000 0.1083; neighbours 6 O at 1.99–2.15 Å, 4 Ti at 2.78–2.83 Å
Ti ×2 at 0.8553 0.5000 0.4556; neighbours 6 O at 2.00–2.14 Å, 3 Ti at 2.61–2.77 Å
Ti ×2 at 0.9947 0.0000 0.3457; neighbours 6 O at 2.05–2.19 Å, 4 Ti at 2.77–2.86 Å
Ti ×2 at 0.3378 0.0000 0.7752; neighbours 4 O at 1.97–2.06 Å, 1 Ti at 2.88 Å
Ti ×2 at 0.6616 0.0000 0.1924; neighbours 6 O at 2.00–2.17 Å, 3 Ti at 2.58–2.78 Å
Ti ×2 at 0.1598 0.5000 0.9021; neighbours 5 O at 2.02–2.12 Å, 4 Ti at 2.58–2.88 Å
Ti ×2 at 0.1472 0.5000 0.5649; neighbours 5 O at 1.99–2.26 Å, 3 Ti at 2.61–2.86 Å
O ×2 at 0.6723 0.5000 0.2370; neighbours 5 Ti at 2.06–2.19 Å
O ×2 at 0.1851 0.0000 0.8849; neighbours 4 Ti at 1.99–2.05 Å
O ×2 at 0.1768 0.0000 0.5546; neighbours 5 Ti at 2.05–2.14 Å
O ×2 at 0.8156 0.0000 0.4332; neighbours 5 Ti at 2.06–2.26 Å
O ×2 at 0.8460 0.0000 0.1129; neighbours 5 Ti at 2.04–2.12 Å
O ×2 at 0.9976 0.5000 0.6780; neighbours 4 Ti at 1.97–2.08 Å
O ×2 at 0.4885 0.0000 0.9906; neighbours 4 Ti at 1.98–2.15 Å
O ×2 at 0.0055 0.5000 0.3201; neighbours 6 Ti at 2.05–2.16 Å
Volume 161.6 Å³ per formula unit, formation energy -2.772 eV/atom

TiMnSi2
Space group Pbam (No. 55), 48 atoms in the conventional cell
Cell: a = 8.647 Å, b = 9.450 Å, c = 7.718 Å
Ti ×4 at 0.1678 0.8217 0.0000; neighbours 7 Si at 2.60–2.69 Å, 6 Mn at 2.91–2.99 Å, 4 Ti at 3.15–3.19 Å
Ti ×8 at 0.1712 0.5468 0.2401; neighbours 8 Si at 2.58–2.82 Å, 4 Mn at 2.87–2.90 Å, 4 Ti at 3.09–3.71 Å
Mn ×8 at 0.0845 0.2540 0.2479; neighbours 6 Si at 2.29–2.47 Å, 1 Mn at 2.51 Å, 5 Ti at 2.87–2.99 Å
Mn ×4 at 0.0000 0.0000 0.2431; neighbours 6 Si at 2.40–2.44 Å, 2 Mn at 2.51 Å, 4 Ti at 2.88–2.91 Å
Si ×4 at 0.0370 0.3762 0.5000; neighbours 2 Mn at 2.30 Å, 1 Si at 2.43 Å, 4 Ti at 2.79–2.82 Å
Si ×4 at 0.4622 0.8799 0.0000; neighbours 2 Mn at 2.29 Å, 1 Si at 2.36 Å, 6 Ti at 2.60–2.69 Å
Si ×4 at 0.3692 0.6048 0.0000; neighbours 4 Mn at 2.40 Å, 5 Ti at 2.58–2.69 Å
Si ×4 at 0.3736 0.5975 0.5000; neighbours 4 Mn at 2.44–2.47 Å, 2 Ti at 2.70 Å
Si ×8 at 0.3318 0.3175 0.3474; neighbours 3 Mn at 2.35–2.41 Å, 1 Si at 2.36 Å, 3 Ti at 2.68–2.70 Å
Volume 52.6 Å³ per formula unit, formation energy -0.589 eV/atom